# Relaxed crystal structures (calculated, ±0.05 eV/atom)

Li3Zn2Sn4
Space group P6_3/mmc (No. 194), 18 atoms in the conventional cell
Cell: a = 4.488 Å, c = 21.877 Å
Li ×2 at 0.6667 0.3333 0.7500
Li ×4 at 0.6667 0.3333 0.8929
Zn ×4 at 0.6667 0.3333 0.3463
Sn ×4 at 0.6667 0.3333 0.4713
Sn ×4 at 0.0000 0.0000 0.8166
Volume 190.8 Å³ per formula unit, formation energy -0.279 eV/atom

---

CaTb2Mn3O9
Space group Pnma (No. 62), 60 atoms in the conventional cell
Cell: a = 16.593 Å, b = 7.480 Å, c = 5.273 Å
Ca ×4 at 0.1470 0.7500 0.4941
Tb ×4 at 0.8107 0.7500 0.4762
Tb ×4 at 0.4792 0.7500 0.4874
Mn ×8 at 0.1667 0.9995 0.0078
Mn ×4 at 0.5000 0.0000 0.0000
O ×8 at 0.0637 0.9573 0.1983
O ×8 at 0.7341 0.9558 0.1984
O ×8 at 0.3985 0.9451 0.2140
O ×4 at 0.0081 0.7500 0.5932
O ×4 at 0.6752 0.7500 0.5771
O ×4 at 0.3429 0.7500 0.6056
Volume 163.6 Å³ per formula unit, formation energy -2.881 eV/atom

---

SrMg14Ga
Space group Amm2 (No. 38), 32 atoms in the conventional cell
Cell: a = 10.386 Å, b = 6.368 Å, c = 11.504 Å
Sr ×2 at 0.5000 0.5000 0.6805
Mg ×2 at 0.0000 0.5000 0.6668
Mg ×2 at 0.0000 0.0000 0.6694
Mg ×4 at 0.5000 0.7565 0.4311
Mg ×4 at 0.0000 0.7432 0.4162
Mg ×8 at 0.2424 0.7519 0.5790
Mg ×4 at 0.2364 0.0000 0.3371
Mg ×4 at 0.2696 0.5000 0.3239
Ga ×2 at 0.5000 0.0000 0.6496
Volume 380.5 Å³ per formula unit, formation energy 0.010 eV/atom

---

GdHSe2O8
Space group Pbca (No. 61), 96 atoms in the conventional cell
Cell: a = 9.141 Å, b = 13.429 Å, c = 9.998 Å
Gd ×8 at 0.7210 0.3938 0.9512
H ×8 at 0.1555 0.3048 0.2502
Se ×8 at 0.8104 0.1502 0.0991
Se ×8 at 0.9912 0.4353 0.2159
O ×8 at 0.9870 0.1565 0.0885
O ×8 at 0.7333 0.2201 0.9864
O ×8 at 0.7577 0.0349 0.0841
O ×8 at 0.7553 0.1890 0.2469
O ×8 at 0.8869 0.4680 0.3380
O ×8 at 0.9220 0.4724 0.8483
O ×8 at 0.9150 0.3640 0.1066
O ×8 at 0.1126 0.3606 0.3020
Volume 153.4 Å³ per formula unit, formation energy -1.556 eV/atom

---

BaMgMnO3
Space group Imm2 (No. 44), 12 atoms in the conventional cell
Cell: a = 3.551 Å, b = 4.264 Å, c = 10.775 Å
Ba ×2 at 0.0000 0.5000 0.3299
Mg ×2 at 0.5000 0.0000 0.1428
Mn ×2 at 0.5000 0.0000 0.5208
O ×2 at 0.5000 0.0000 0.3287
O ×2 at 0.5000 0.5000 0.1292
O ×2 at 0.5000 0.5000 0.5489
Volume 81.6 Å³ per formula unit, formation energy -2.668 eV/atom

---

K7NSe4O16
Space group P1 (No. 1), 28 atoms in the conventional cell
Cell: a = 5.875 Å, b = 7.708 Å, c = 10.382 Å, α = 89.97 °, β = 85.58 °, γ = 89.56 °
K ×1 at 0.2562 0.5087 0.2059
K ×1 at 0.2164 0.9958 0.2931
K ×1 at 0.7515 0.4960 0.7937
K ×1 at 0.7917 0.9982 0.7091
K ×1 at 0.2725 0.8225 0.9046
K ×1 at 0.7882 0.6755 0.4321
K ×1 at 0.7215 0.1588 0.0653
Se ×1 at 0.2406 0.2714 0.9240
Se ×1 at 0.2733 0.7759 0.5749
Se ×1 at 0.7457 0.7210 0.0832
Se ×1 at 0.7128 0.2233 0.4068
N ×1 at 0.3782 0.3383 0.5838
O ×1 at 0.2062 0.2020 0.0747
O ×1 at 0.3097 0.6918 0.4288
O ×1 at 0.8062 0.7953 0.9362
O ×1 at 0.6033 0.3224 0.5625
O ×1 at 0.0134 0.2158 0.8528
O ×1 at 0.4972 0.7320 0.6554
O ×1 at 0.5030 0.8110 0.1366
O ×1 at 0.9359 0.3391 0.3741
O ×1 at 0.9464 0.7788 0.1756
O ×1 at 0.5130 0.2518 0.3115
O ×1 at 0.4701 0.1751 0.8573
O ×1 at 0.0405 0.6983 0.6504
O ×1 at 0.2744 0.4811 0.9229
O ×1 at 0.2414 0.9855 0.5623
O ×1 at 0.7234 0.5103 0.0831
O ×1 at 0.7674 0.0244 0.4391
Volume 468.8 Å³ per formula unit, formation energy -1.357 eV/atom

---

Pr3MnAlS7
Space group P6_3 (No. 173), 24 atoms in the conventional cell
Cell: a = 9.997 Å, c = 5.980 Å
Pr ×6 at 0.3754 0.2349 0.7452
Mn ×2 at 0.0000 0.0000 0.5276
Al ×2 at 0.6667 0.3333 0.1653
S ×2 at 0.6667 0.3333 0.5337
S ×6 at 0.2413 0.1495 0.2857
S ×6 at 0.5176 0.0984 0.0159
Volume 258.8 Å³ per formula unit, formation energy -2.010 eV/atom
Same arrangement of atoms: NiNd3GaS7, NaSm3GeS7, Nd3GaFeS7, Nd3GaFeSe7

---

RbF3
Space group Cmcm (No. 63), 16 atoms in the conventional cell
Cell: a = 5.776 Å, b = 9.967 Å, c = 5.331 Å
Rb ×4 at 0.5000 0.6512 0.7500
F ×8 at 0.7659 0.1080 0.2500
F ×4 at 0.5000 0.7459 0.2500
Volume 76.7 Å³ per formula unit, formation energy -1.238 eV/atom

* * *

# Relaxed crystal structures (±5 kJ/mol per atom)

GeSe2O6
Space group P2_1/c (No. 14), 18 atoms in the conventional cell
Cell: a = 5.033 Å, b = 6.760 Å, c = 8.746 Å, β = 124.06 °
Ge ×2 at 0.0000 0.0000 0.0000; neighbours 6 O at 1.87–1.89 Å
Se ×4 at 0.6851 0.1748 0.2006; neighbours 3 O at 1.70–1.71 Å
O ×4 at 0.7110 0.1616 0.0136; neighbours 1 Se at 1.71 Å, 1 Ge at 1.88 Å
O ×4 at 0.8045 0.4147 0.2560; neighbours 1 Se at 1.70 Å, 1 Ge at 1.87 Å
O ×4 at 0.2843 0.2172 0.0844; neighbours 1 Se at 1.70 Å, 1 Ge at 1.89 Å
Volume 123.3 Å³ per formula unit, formation energy -1082 kJ/mol

---

BaV2P2O10
Space group P2_1/c (No. 14), 60 atoms in the conventional cell
Cell: a = 5.211 Å, b = 9.148 Å, c = 16.277 Å, β = 92.96 °
Ba ×4 at 0.0036 0.7003 0.6795; neighbours 11 O at 2.69–3.57 Å
V ×4 at 0.4557 0.5473 0.8423; neighbours 6 O at 1.61–2.36 Å
V ×4 at 0.1186 0.3188 0.5639; neighbours 5 O at 1.60–1.98 Å
P ×4 at 0.3822 0.9064 0.8283; neighbours 4 O at 1.53 Å
P ×4 at 0.3924 0.7941 0.5254; neighbours 4 O at 1.51–1.55 Å
O ×4 at 0.3645 0.6067 0.9513; neighbours 1 P at 1.51 Å, 1 V at 1.94 Å
O ×4 at 0.6229 0.3737 0.8914; neighbours 1 P at 1.54 Å, 1 V at 1.96 Å, 1 Ba at 2.80 Å
O ×4 at 0.6556 0.5149 0.7434; neighbours 1 P at 1.54 Å, 1 V at 1.98 Å, 2 Ba at 2.73–3.57 Å
O ×4 at 0.3915 0.7496 0.7951; neighbours 1 P at 1.53 Å, 1 V at 2.02 Å, 1 Ba at 2.73 Å
O ×4 at 0.3697 0.4448 0.6224; neighbours 1 P at 1.53 Å, 1 V at 1.95 Å, 1 Ba at 3.19 Å
O ×4 at 0.1921 0.4766 0.8041; neighbours 1 V at 1.61 Å, 2 Ba at 2.74–3.01 Å
O ×4 at 0.1615 0.3294 0.1152; neighbours 2 V at 1.60–2.36 Å, 1 Ba at 3.50 Å
O ×4 at 0.8440 0.1913 0.9756; neighbours 1 P at 1.55 Å, 1 V at 1.98 Å, 1 Ba at 2.69 Å
O ×4 at 0.8590 0.0704 0.1230; neighbours 1 P at 1.54 Å, 1 V at 1.98 Å, 1 Ba at 2.73 Å
O ×4 at 0.3507 0.2110 0.9728; neighbours 1 P at 1.54 Å, 1 V at 1.98 Å, 1 Ba at 3.01 Å
Volume 193.7 Å³ per formula unit, formation energy -4027 kJ/mol

---

KAuBr4
Space group P2_1/c (No. 14), 24 atoms in the conventional cell
Cell: a = 8.971 Å, b = 6.614 Å, c = 12.696 Å, β = 97.41 °
K ×4 at 0.7937 0.0556 0.8188; neighbours 9 Br at 3.28–3.74 Å
Au ×2 at 0.5000 0.0000 0.5000; neighbours 4 Br at 2.43 Å
Au ×2 at 0.0000 0.0000 0.5000; neighbours 4 Br at 2.42 Å
Br ×4 at 0.3266 0.7395 0.4262; neighbours 1 Au at 2.43 Å, 2 K at 3.44–3.74 Å
Br ×4 at 0.1366 0.2036 0.9540; neighbours 1 Au at 2.42 Å, 2 K at 3.34–3.46 Å
Br ×4 at 0.9020 0.5510 0.8146; neighbours 1 Au at 2.43 Å, 3 K at 3.39–3.48 Å
Br ×4 at 0.4907 0.3398 0.8274; neighbours 1 Au at 2.43 Å, 2 K at 3.28–3.32 Å
Volume 186.7 Å³ per formula unit, formation energy -461 kJ/mol

---

Nd3TiSb5
Space group P6_3/mcm (No. 193), 18 atoms in the conventional cell
Cell: a = 9.311 Å, c = 6.144 Å
Nd ×6 at 0.0000 0.3826 0.2500; neighbours 9 Sb at 3.14–3.37 Å, 6 Nd at 3.77–4.70 Å, 2 Ti at 3.88 Å
Ti ×2 at 0.0000 0.0000 0.0000; neighbours 6 Sb at 2.83 Å, 2 Ti at 3.07 Å, 6 Nd at 3.88 Å
Sb ×6 at 0.0000 0.7450 0.2500; neighbours 2 Ti at 2.83 Å, 5 Nd at 3.14–3.37 Å
Sb ×4 at 0.6667 0.3333 0.0000; neighbours 2 Sb at 3.07 Å, 6 Nd at 3.28 Å
Volume 230.7 Å³ per formula unit, formation energy -972 kJ/mol

---

MnH2Cl2O
Space group Pnma (No. 62), 24 atoms in the conventional cell
Cell: a = 8.977 Å, b = 3.670 Å, c = 11.440 Å
Mn ×4 at 0.6836 0.2500 0.9823; neighbours 1 O at 2.11 Å, 5 Cl at 2.50–2.58 Å
H ×4 at 0.3156 0.2500 0.7366; neighbours 1 O at 0.97 Å
H ×4 at 0.4483 0.2500 0.6468; neighbours 1 O at 0.97 Å
Cl ×4 at 0.3111 0.7500 0.4073; neighbours 2 Mn at 2.50 Å
Cl ×4 at 0.0362 0.7500 0.6259; neighbours 3 Mn at 2.57 Å
O ×4 at 0.3409 0.2500 0.6543; neighbours 2 H at 0.97 Å, 1 Mn at 2.11 Å
Volume 94.2 Å³ per formula unit, formation energy -831 kJ/mol

---

TlBiSe2
Space group R-3m (No. 166), 12 atoms in the conventional cell
Cell: a = 4.233 Å, c = 22.183 Å
Tl ×3 at 0.3333 0.6667 0.1667; neighbours 6 Se at 3.18 Å
Bi ×3 at 0.0000 0.0000 0.0000; neighbours 6 Se at 2.95 Å
Se ×6 at 0.6667 0.3333 0.0748; neighbours 3 Bi at 2.95 Å, 3 Tl at 3.18 Å
Volume 114.8 Å³ per formula unit, formation energy -144 kJ/mol